ErSbO4 polymorphs (computed, ±7 meV/atom)

A) P-1, 73.0 Å³ per formula unit, energy above the lowest 0 meV/atom
   Er: 8 O at 2.17–3.10 Å
   Sb: 6 O at 1.92–2.01 Å
   O: 1 to 2 Sb at 1.92–2.01 Å, 1 to 3 Er at 2.17–3.10 Å
B) P2_1/c, 73.0 Å³ per formula unit, energy above the lowest 0 meV/atom
   Er: 8 O at 2.19–2.86 Å
   Sb: 6 O at 1.93–2.01 Å
   O: 1 to 2 Sb at 1.93–2.01 Å, 1 to 3 Er at 2.19–2.86 Å

---

Er3ScS6 polymorphs (±1.5 kcal/mol)

1) P2_1/m, 216.7 Å³ per formula unit, energy above the lowest 18.0 kcal/mol
   Er: 6 to 7 S at 2.63–2.91 Å
   Sc: 8 S at 2.66–3.01 Å
   S: 2 to 4 Er at 2.63–2.91 Å, 0 to 3 Sc at 2.66–3.01 Å
2) P2_1/m, 214.1 Å³ per formula unit, energy above the lowest 2.1 kcal/mol
   Er: 6 to 8 S at 2.60–2.94 Å
   Sc: 6 S at 2.54–2.64 Å
   S: 1 to 5 Er at 2.60–2.94 Å, 0 to 3 Sc at 2.54–2.64 Å
3) P2_1/m, 213.8 Å³ per formula unit, energy above the lowest 0.0 kcal/mol
   Er: 6 to 8 S at 2.60–2.94 Å
   Sc: 6 S at 2.52–2.65 Å
   S: 0 to 3 Sc at 2.52–2.65 Å, 2 to 5 Er at 2.60–2.94 Å

---

Lowest-energy products of mixtures of solids, 0 K

Er2Se3 + Bi2Se3: no products of lower energy found

PuF4 + RuF3: no products of lower energy found

CoCl2 + ErCl3: no products of lower energy found

3 CF4 + 4 Nd → 3 C + 4 NdF3
Formation energies (eV): CF4 -9.983; Nd 0.000; C 0.000; NdF3 -17.610.
ΔE = 3×(0.000) + 4×(-17.610) − 3×(-9.983) − 4×(0.000) ≈ -40.49 ± 0.4 eV

MnBr2 + Pb: no products of lower energy found

LuI3 + AsI3: no products of lower energy found

BI3 + Nd → B + NdI3
Formation energies (eV): BI3 -0.414; Nd 0.000; B 0.000; NdI3 -6.155.
ΔE = 1×(0.000) + 1×(-6.155) − 1×(-0.414) − 1×(0.000) ≈ -5.74 ± 0.1 eV

K2S + Mg: no products of lower energy found

---

Er2Se3 + 2 Cs = Cs2Se + 2 ErSe   -1.07 ± 0.3 eV
Lu2Te3 + Ag: no products of lower energy found
K2Te + CaTe: no products of lower energy found
2 YbBr3 + 2 Sm = Yb + 2 SmBr2 + YbBr2   -4.74 ± 0.2 eV
Ho2O3 + Pr: no products of lower energy found
20 Rh2S3 + 30 Pu = 23 Rh + 15 Pu2S3 + Rh17S15   -120.56 ± 3 eV
InBr3 + SnBr4: no products of lower energy found
ZnSe + 2 Rb = Zn + Rb2Se   -1.90 ± 0.15 eV
SrBr2 + 2 Rb = Sr + 2 RbBr   -0.70 ± 0.1 eV
4 NiS + 2 Zr = 3 Ni + NiZr2S4   -6.97 ± 0.3 eV

---

Er2Se3 + Sn: no products of lower energy found
3 Np2S5 + 10 Sc → Np + 5 NpS + 10 ScS   -2704 ± 300 kJ/mol
NdI3 + Pb: no products of lower energy found
GeBr4 + 4 Rb → Ge + 4 RbBr   -1209 ± 17 kJ/mol
Tb2S3 + FeS: no products of lower energy found
RuO2 + 4 Na → Ru + 2 Na2O   -518 ± 13 kJ/mol

---

Er2Se3 + Zn: no products of lower energy found

8 OsO2 + 8 Na2O = 3 Os + 3 Na2OsO4 + 2 Na5OsO6
Formation energies (eV): OsO2 −2.954; Na2O −4.291; Os 0.000; Na2OsO4 −10.337; Na5OsO6 −18.864.
ΔE = 3×(0.000) + 3×(−10.337) + 2×(−18.864) − 8×(−2.954) − 8×(−4.291) ≈ −10.78 ± 0.8 eV

LuI3 + BeI2: no products of lower energy found

Sb2Se3 + Pm2Se3: no products of lower energy found

La2O3 + UO3 = La2UO6
Formation energies (eV): La2O3 −18.57; UO3 −12.88; La2UO6 −33.28.
ΔE = 1×(−33.28) − 1×(−18.57) − 1×(−12.88) = −1.83 ± 0.15 eV

PtI2 + Zn = Pt + ZnI2
Formation energies (eV): PtI2 −0.35; Zn 0.00; Pt 0.00; ZnI2 −2.25.
ΔE = 1×(0.00) + 1×(−2.25) − 1×(−0.35) − 1×(0.00) = −1.90 ± 0.08 eV

ScCl3 + Tb = Sc + TbCl3
Formation energies (eV): ScCl3 −9.856; Tb 0.000; Sc 0.000; TbCl3 −10.494.
ΔE = 1×(0.000) + 1×(−10.494) − 1×(−9.856) − 1×(0.000) ≈ −0.64 ± 0.1 eV

Sc2Se3 + PtSe2: no products of lower energy found

NiSe + Zn = Ni + ZnSe
Formation energies (eV): NiSe −0.812; Zn 0.000; Ni 0.000; ZnSe −1.846.
ΔE = 1×(0.000) + 1×(−1.846) − 1×(−0.812) − 1×(0.000) ≈ −1.03 ± 0.12 eV

3 SiCl4 + 4 La = 3 Si + 4 LaCl3
Formation energies (eV): SiCl4 −7.401; La 0.000; Si 0.000; LaCl3 −11.148.
ΔE = 3×(0.000) + 4×(−11.148) − 3×(−7.401) − 4×(0.000) ≈ −22.39 ± 0.4 eV